Crystal structures (computed, machine-learned potential, ±0.03 eV per atom)

### Ca2Mg5Si8O22F2
Space group C2/m (No. 12), 78 atoms in the conventional cell
Cell: a = 9.779 Å, b = 17.931 Å, c = 5.245 Å, β = 104.80 °
Ca ×4 at 0.0000 0.7221 0.0000; neighbours 8 O at 2.32–2.71 Å
Mg ×4 at 0.0000 0.9119 0.0000; neighbours 2 F at 2.04 Å, 4 O at 2.04–2.06 Å
Mg ×2 at 0.0000 0.0000 0.5000; neighbours 2 F at 2.00 Å, 4 O at 2.05 Å
Mg ×4 at 0.5000 0.6760 0.5000; neighbours 6 O at 2.01–2.14 Å
Si ×8 at 0.7826 0.5837 0.7985; neighbours 4 O at 1.61–1.63 Å
Si ×8 at 0.2890 0.8289 0.3057; neighbours 4 O at 1.59–1.66 Å
O ×8 at 0.1520 0.6358 0.3961; neighbours 2 Si at 1.63–1.65 Å, 1 Ca at 2.71 Å
O ×8 at 0.3873 0.5846 0.2815; neighbours 1 Si at 1.61 Å, 3 Mg at 2.05–2.14 Å
O ×8 at 0.6544 0.8809 0.9095; neighbours 2 Si at 1.63–1.66 Å, 1 Ca at 2.51 Å
O ×8 at 0.1184 0.8305 0.2248; neighbours 1 Si at 1.61 Å, 2 Mg at 2.04–2.07 Å, 1 Ca at 2.41 Å
O ×4 at 0.3413 0.0000 0.7929; neighbours 2 Si at 1.61 Å
O ×8 at 0.6360 0.7510 0.7079; neighbours 1 Si at 1.59 Å, 1 Mg at 2.01 Å, 1 Ca at 2.32 Å
F ×4 at 0.3986 0.5000 0.7874; neighbours 3 Mg at 2.00–2.04 Å
Volume 444.6 Å³ per formula unit, formation energy −130.45 eV per formula unit

### CaMnF5
Space group C2/c (No. 15), 28 atoms in the conventional cell
Cell: a = 8.976 Å, b = 6.341 Å, c = 7.843 Å, β = 116.12 °
Ca ×4 at 0.0000 0.5445 0.7500; neighbours 7 F at 2.22–2.47 Å
Mn ×4 at 0.5000 0.5000 0.0000; neighbours 6 F at 1.82–2.05 Å
F ×4 at 0.5000 0.5920 0.2500; neighbours 2 Mn at 2.05 Å, 1 Ca at 2.30 Å
F ×8 at 0.7745 0.9838 0.3836; neighbours 1 Mn at 1.82 Å, 1 Ca at 2.22 Å
F ×8 at 0.4899 0.2046 0.0319; neighbours 1 Mn at 1.90 Å, 2 Ca at 2.30–2.47 Å
Volume 100.2 Å³ per formula unit, formation energy −23.72 eV per formula unit

---

Crystal structures (±3 kJ/mol per atom)

### CaMnF5
Space group P2_1/c (No. 14), 28 atoms in the conventional cell
Cell: a = 5.413 Å, b = 9.909 Å, c = 7.864 Å, β = 111.09 °
Ca ×4 at 0.9710 0.0196 0.2454; neighbours 7 F at 2.21–2.47 Å
Mn ×4 at 0.3819 0.7531 0.0981; neighbours 6 F at 1.82–2.06 Å
F ×4 at 0.1037 0.8798 0.0570; neighbours 1 Mn at 1.90 Å, 2 Ca at 2.32–2.47 Å
F ×4 at 0.1367 0.6131 0.0035; neighbours 1 Mn at 1.88 Å, 2 Ca at 2.31–2.43 Å
F ×4 at 0.3857 0.3908 0.3084; neighbours 1 Mn at 1.82 Å, 1 Ca at 2.22 Å
F ×4 at 0.3438 0.1354 0.3640; neighbours 1 Mn at 1.83 Å, 1 Ca at 2.21 Å
F ×4 at 0.3275 0.6959 0.3339; neighbours 2 Mn at 2.05 Å, 1 Ca at 2.31 Å
Volume 98.4 Å³ per formula unit, formation energy -2288 kJ/mol

### Ca3MnF6
Space group C2/m (No. 12), 20 atoms in the conventional cell
Cell: a = 11.876 Å, b = 6.823 Å, c = 4.488 Å, β = 92.67 °
Ca ×4 at 0.7500 0.7500 0.5000; neighbours 4 F at 2.22–2.26 Å
Ca ×2 at 0.0000 0.5000 0.0000; neighbours 4 F at 2.28 Å
Mn ×2 at 0.0000 0.0000 0.5000; neighbours 6 F at 2.10–2.19 Å
F ×8 at 0.9234 0.2464 0.7288; neighbours 1 Mn at 2.19 Å, 2 Ca at 2.26–2.28 Å
F ×4 at 0.6622 0.5000 0.7060; neighbours 1 Mn at 2.10 Å, 2 Ca at 2.22 Å
Volume 181.6 Å³ per formula unit, formation energy -3054 kJ/mol

### NaCaMnTiSi2O8F
Space group P2_1/c (No. 14), 60 atoms in the conventional cell
Cell: a = 7.002 Å, b = 9.714 Å, c = 10.742 Å, β = 108.00 °
Na ×4 at 0.3361 0.8796 0.4254; neighbours 2 F at 2.20–2.35 Å, 5 O at 2.35–3.03 Å
Ca ×4 at 0.5243 0.6095 0.3002; neighbours 1 F at 2.20 Å, 7 O at 2.27–2.76 Å
Ti ×4 at 0.0214 0.6030 0.2828; neighbours 6 O at 1.76–2.30 Å
Mn ×4 at 0.1378 0.3688 0.0614; neighbours 5 O at 2.12–2.29 Å, 1 F at 2.19 Å
Si ×4 at 0.2090 0.8368 0.1206; neighbours 4 O at 1.60–1.64 Å
Si ×4 at 0.6720 0.8352 0.1213; neighbours 4 O at 1.59–1.64 Å
O ×4 at 0.4524 0.8425 0.1450; neighbours 2 Si at 1.64 Å, 2 Ca at 2.65–2.76 Å
O ×4 at 0.3510 0.2373 0.0155; neighbours 1 Si at 1.59 Å, 1 Mn at 2.13 Å, 1 Ca at 2.27 Å, 1 Na at 2.50 Å
O ×4 at 0.0403 0.4737 0.8728; neighbours 1 Ti at 1.76 Å, 2 Mn at 2.18–2.22 Å, 1 Na at 2.43 Å
O ×4 at 0.1586 0.9927 0.1514; neighbours 1 Si at 1.61 Å, 1 Ti at 1.95 Å, 1 Ca at 2.40 Å, 1 Na at 3.03 Å
O ×4 at 0.2035 0.7373 0.2414; neighbours 1 Si at 1.63 Å, 1 Ti at 1.97 Å, 1 Na at 2.35 Å, 1 Ca at 2.47 Å
O ×4 at 0.1984 0.2466 0.2524; neighbours 1 Si at 1.63 Å, 1 Ti at 2.02 Å, 1 Mn at 2.29 Å, 1 Ca at 2.56 Å
O ×4 at 0.0961 0.7214 0.4775; neighbours 1 Si at 1.60 Å, 1 Mn at 2.12 Å, 1 Ti at 2.30 Å, 1 Na at 2.47 Å
O ×4 at 0.2598 0.4952 0.3691; neighbours 1 Si at 1.62 Å, 1 Ti at 1.95 Å, 1 Ca at 2.46 Å
F ×4 at 0.3990 0.5051 0.1104; neighbours 1 Mn at 2.19 Å, 1 Ca at 2.20 Å, 2 Na at 2.20–2.35 Å
Volume 173.7 Å³ per formula unit, formation energy -4545 kJ/mol

### Na5Ca7MnZr2TiSi8O32F4
Space group P1 (No. 1), 60 atoms in the conventional cell
Cell: a = 7.160 Å, b = 10.018 Å, c = 11.381 Å, α = 112.07 °, β = 90.09 °, γ = 100.48 °
Na ×1 at 0.4146 0.6401 0.7053; neighbours 1 F at 2.27 Å, 7 O at 2.34–2.84 Å
Na ×1 at 0.5855 0.3579 0.2922; neighbours 1 F at 2.25 Å, 7 O at 2.30–2.81 Å
Na ×1 at 0.7498 0.0012 0.7438; neighbours 2 F at 2.30–2.38 Å, 4 O at 2.35–2.60 Å
Na ×1 at 0.2587 0.9980 0.2536; neighbours 2 F at 2.26–2.35 Å, 4 O at 2.30–2.61 Å
Na ×1 at 0.5019 0.9989 0.5000; neighbours 2 F at 2.20 Å, 6 O at 2.51–2.67 Å
Ca ×1 at 0.4156 0.6358 0.2146; neighbours 1 F at 2.26 Å, 6 O at 2.32–3.08 Å
Ca ×1 at 0.5840 0.3655 0.7865; neighbours 1 F at 2.26 Å, 6 O at 2.31–3.14 Å
Ca ×1 at 0.2319 0.9851 0.7435; neighbours 2 F at 2.24–2.30 Å, 5 O at 2.28–2.91 Å
Ca ×1 at 0.7715 0.0216 0.2609; neighbours 2 F at 2.23–2.30 Å, 5 O at 2.32–2.84 Å
Ca ×1 at 0.9065 0.6259 0.2085; neighbours 6 O at 2.27–2.45 Å
Ca ×1 at 0.0898 0.3654 0.7869; neighbours 6 O at 2.28–2.47 Å
Ca ×1 at 0.5008 0.9993 0.9994; neighbours 2 F at 2.19 Å, 6 O at 2.36–2.59 Å
Zr ×1 at 0.9124 0.6525 0.7241; neighbours 6 O at 2.02–2.20 Å
Zr ×1 at 0.0888 0.3492 0.2765; neighbours 6 O at 2.03–2.21 Å
Ti ×1 at 0.0053 0.0134 0.5183; neighbours 6 O at 1.75–2.15 Å
Mn ×1 at 1.0000 0.9999 0.0008; neighbours 6 O at 1.90–1.93 Å
Si ×1 at 0.6528 0.7171 0.9864; neighbours 4 O at 1.59–1.65 Å
Si ×1 at 0.3463 0.2828 0.0139; neighbours 4 O at 1.59–1.65 Å
Si ×1 at 0.2050 0.7250 0.9919; neighbours 4 O at 1.59–1.66 Å
Si ×1 at 0.7941 0.2737 0.0078; neighbours 4 O at 1.58–1.66 Å
Si ×1 at 0.2081 0.7107 0.4921; neighbours 4 O at 1.62 Å
Si ×1 at 0.7909 0.2921 0.5090; neighbours 4 O at 1.62 Å
Si ×1 at 0.6590 0.7094 0.4856; neighbours 4 O at 1.60–1.64 Å
Si ×1 at 0.3403 0.2884 0.5092; neighbours 4 O at 1.60–1.64 Å
O ×1 at 0.1369 0.5920 0.3495; neighbours 1 Si at 1.62 Å, 1 Zr at 2.21 Å, 2 Ca at 2.45–2.59 Å
O ×1 at 0.8585 0.4107 0.6516; neighbours 1 Si at 1.62 Å, 1 Zr at 2.20 Å, 2 Ca at 2.47–2.58 Å
O ×1 at 0.6640 0.6061 0.3397; neighbours 1 Si at 1.60 Å, 1 Na at 2.30 Å, 2 Ca at 2.32–2.40 Å
O ×1 at 0.3331 0.3875 0.6562; neighbours 1 Si at 1.60 Å, 2 Ca at 2.33–2.42 Å, 1 Na at 2.34 Å
O ×1 at 0.1292 0.6683 0.6091; neighbours 1 Si at 1.62 Å, 1 Zr at 2.05 Å, 1 Na at 2.43 Å, 1 Ca at 2.91 Å
O ×1 at 0.8721 0.3316 0.3912; neighbours 1 Si at 1.62 Å, 1 Zr at 2.05 Å, 1 Na at 2.44 Å, 1 Ca at 2.84 Å
O ×1 at 0.6926 0.6220 0.8419; neighbours 1 Si at 1.62 Å, 1 Zr at 2.12 Å, 1 Ca at 2.38 Å, 1 Na at 2.60 Å
O ×1 at 0.3060 0.3799 0.1576; neighbours 1 Si at 1.62 Å, 1 Zr at 2.12 Å, 1 Ca at 2.37 Å, 1 Na at 2.61 Å
O ×1 at 0.7791 0.8750 0.5212; neighbours 1 Si at 1.62 Å, 1 Ti at 1.94 Å, 2 Na at 2.40–2.58 Å
O ×1 at 0.2173 0.1217 0.4641; neighbours 1 Si at 1.63 Å, 1 Ti at 1.94 Å, 2 Na at 2.30–2.67 Å
O ×1 at 0.7138 0.6480 0.5922; neighbours 1 Si at 1.63 Å, 1 Zr at 2.05 Å, 1 Na at 2.51 Å
O ×1 at 0.2904 0.3574 0.4073; neighbours 1 Si at 1.63 Å, 1 Zr at 2.04 Å, 1 Na at 2.49 Å
O ×1 at 0.1726 0.8747 0.5202; neighbours 1 Si at 1.62 Å, 1 Ti at 2.00 Å, 1 Ca at 2.36 Å, 1 Na at 2.51 Å
O ×1 at 0.8307 0.1306 0.4856; neighbours 1 Si at 1.62 Å, 1 Ti at 1.99 Å, 1 Ca at 2.38 Å, 1 Na at 2.52 Å
O ×1 at 0.1746 0.8948 0.0358; neighbours 1 Si at 1.64 Å, 1 Mn at 1.90 Å, 1 Na at 2.33 Å, 1 Ca at 2.48 Å
O ×1 at 0.8247 0.1042 0.9645; neighbours 1 Si at 1.64 Å, 1 Mn at 1.91 Å, 1 Na at 2.35 Å, 1 Ca at 2.46 Å
O ×1 at 0.9712 0.8715 0.8272; neighbours 1 Mn at 1.90 Å, 1 Zr at 2.02 Å, 1 Ca at 2.39 Å, 1 Na at 2.60 Å
O ×1 at 0.0308 0.1286 0.1751; neighbours 1 Mn at 1.90 Å, 1 Zr at 2.03 Å, 1 Ca at 2.37 Å, 1 Na at 2.61 Å
O ×1 at 0.1654 0.6654 0.1022; neighbours 1 Si at 1.59 Å, 2 Ca at 2.27–2.32 Å
O ×1 at 0.8344 0.3377 0.9004; neighbours 1 Si at 1.58 Å, 2 Ca at 2.28–2.33 Å
O ×1 at 0.6626 0.6395 0.0841; neighbours 1 Si at 1.59 Å, 2 Ca at 2.30 Å
O ×1 at 0.3341 0.3564 0.9135; neighbours 1 Si at 1.59 Å, 2 Ca at 2.30 Å
O ×1 at 0.4374 0.7505 0.9753; neighbours 2 Si at 1.65 Å, 1 Ca at 2.36 Å, 1 Na at 2.84 Å
O ×1 at 0.5618 0.2494 0.0250; neighbours 2 Si at 1.65 Å, 1 Ca at 2.37 Å, 1 Na at 2.81 Å
O ×1 at 0.1044 0.6224 0.8520; neighbours 1 Si at 1.61 Å, 1 Zr at 2.14 Å, 1 Ca at 2.38 Å, 1 Na at 2.80 Å
O ×1 at 0.8944 0.3745 0.1482; neighbours 1 Si at 1.62 Å, 1 Zr at 2.13 Å, 1 Ca at 2.33 Å, 1 Na at 2.77 Å
O ×1 at 0.7788 0.8860 0.0400; neighbours 1 Si at 1.65 Å, 1 Mn at 1.93 Å, 2 Ca at 2.37–2.58 Å
O ×1 at 0.2213 0.1139 0.9628; neighbours 1 Si at 1.65 Å, 1 Mn at 1.93 Å, 2 Ca at 2.35–2.59 Å
O ×1 at 0.9486 0.8810 0.3190; neighbours 1 Ti at 2.15 Å, 2 Ca at 2.32–2.35 Å, 1 Na at 2.56 Å
O ×1 at 0.0395 0.1102 0.6828; neighbours 1 Ti at 1.75 Å, 2 Ca at 2.28–2.34 Å, 1 Na at 2.39 Å
O ×1 at 0.4390 0.7348 0.5062; neighbours 2 Si at 1.63–1.64 Å, 2 Na at 2.63–2.76 Å, 1 Ca at 3.08 Å
O ×1 at 0.5603 0.2633 0.4893; neighbours 2 Si at 1.62–1.64 Å, 2 Na at 2.65–2.74 Å, 1 Ca at 3.14 Å
F ×1 at 0.4976 0.8837 0.2927; neighbours 2 Na at 2.20–2.35 Å, 2 Ca at 2.26–2.30 Å
F ×1 at 0.5072 0.1177 0.7068; neighbours 2 Na at 2.20–2.38 Å, 2 Ca at 2.26–2.30 Å
F ×1 at 0.4666 0.8898 0.7920; neighbours 2 Ca at 2.19–2.24 Å, 2 Na at 2.27–2.30 Å
F ×1 at 0.5353 0.1104 0.2067; neighbours 2 Ca at 2.19–2.23 Å, 2 Na at 2.25 Å
Volume 741.7 Å³ per formula unit, formation energy -18659 kJ/mol